Relaxed crystal structures (calculated, machine-learned potential, ±0.03 eV per atom)

### CuMnSe2O6
Space group P2_1/c (No. 14), 20 atoms in the conventional cell
Cell: a = 5.172 Å, b = 6.000 Å, c = 8.986 Å, β = 122.93 °
Mn ×2 at 0.5000 0.5000 0.5000; neighbours 6 O at 2.05–2.36 Å
Cu ×2 at 0.0000 0.5000 0.0000; neighbours 6 O at 2.02–2.37 Å
Se ×4 at 0.2604 0.4685 0.7527; neighbours 3 O at 1.69–1.72 Å
O ×4 at 0.5384 0.3126 0.9211; neighbours 1 Se at 1.69 Å, 1 Mn at 2.05 Å, 1 Cu at 2.37 Å
O ×4 at 0.8108 0.6933 0.4239; neighbours 1 Se at 1.72 Å, 1 Cu at 2.02 Å, 1 Mn at 2.36 Å
O ×4 at 0.9394 0.4285 0.7618; neighbours 1 Se at 1.72 Å, 1 Cu at 2.03 Å, 1 Mn at 2.25 Å
Volume 117.0 Å³ per formula unit, formation energy -11.83 eV per formula unit

### Cu3MnSe4O12
Space group P-1 (No. 2), 20 atoms in the conventional cell
Cell: a = 5.217 Å, b = 5.967 Å, c = 7.417 Å, α = 90.12 °, β = 91.16 °, γ = 91.33 °
Mn ×1 at 0.5000 0.0000 0.0000; neighbours 6 O at 2.05–2.37 Å
Cu ×1 at 0.0000 0.5000 0.0000; neighbours 6 O at 1.99–2.43 Å
Cu ×1 at 0.5000 0.0000 0.5000; neighbours 6 O at 1.94–2.43 Å
Cu ×1 at 0.0000 0.5000 0.5000; neighbours 4 O at 1.92–2.12 Å
Se ×2 at 0.4993 0.5335 0.2545; neighbours 3 O at 1.69–1.74 Å
Se ×2 at 0.9926 0.0389 0.2567; neighbours 3 O at 1.70–1.72 Å
O ×2 at 0.1682 0.5679 0.2473; neighbours 1 Se at 1.74 Å, 2 Cu at 2.05–2.12 Å
O ×2 at 0.3199 0.0722 0.2585; neighbours 1 Se at 1.71 Å, 1 Cu at 2.06 Å, 1 Mn at 2.20 Å
O ×2 at 0.6105 0.6880 0.0803; neighbours 1 Se at 1.69 Å, 1 Mn at 2.05 Å, 1 Cu at 2.43 Å
O ×2 at 0.8956 0.2020 0.4298; neighbours 1 Se at 1.70 Å, 2 Cu at 1.92–2.43 Å
O ×2 at 0.4019 0.2979 0.5712; neighbours 1 Se at 1.70 Å, 1 Cu at 1.94 Å
O ×2 at 0.1119 0.8051 0.9240; neighbours 1 Se at 1.72 Å, 1 Cu at 1.99 Å, 1 Mn at 2.37 Å
Volume 230.7 Å³ per formula unit, formation energy -20.73 eV per formula unit

### Sr4Cu3Mn2Se4O4
Space group P2 (No. 3), 17 atoms in the conventional cell
Cell: a = 5.728 Å, b = 5.727 Å, c = 9.303 Å, β = 107.90 °
Sr ×2 at 0.0951 0.7496 0.1911; neighbours 4 O at 2.62–2.66 Å, 4 Se at 3.12–3.15 Å
Sr ×2 at 0.5960 0.2507 0.1906; neighbours 4 O at 2.62–2.65 Å, 4 Se at 3.12–3.16 Å
Mn ×1 at 0.0000 0.2508 0.0000; neighbours 4 O at 2.11 Å, 2 Se at 2.95 Å
Mn ×1 at 0.5000 0.7496 0.0000; neighbours 4 O at 1.94 Å, 2 Se at 3.00 Å
Cu ×1 at 0.0000 0.4977 0.5000; neighbours 4 Se at 2.50 Å
Cu ×1 at 0.0000 0.0023 0.5000; neighbours 4 Se at 2.48 Å
Cu ×1 at 0.5000 0.4991 0.5000; neighbours 4 Se at 2.48–2.50 Å
Se ×2 at 0.3319 0.7517 0.6612; neighbours 3 Cu at 2.48 Å, 1 Mn at 3.00 Å, 4 Sr at 3.14 Å
Se ×2 at 0.8316 0.2483 0.6667; neighbours 3 Cu at 2.50 Å, 1 Mn at 2.95 Å, 4 Sr at 3.12 Å
O ×2 at 0.2625 0.5107 0.0034; neighbours 2 Mn at 1.94–2.11 Å, 4 Sr at 2.62–2.66 Å
O ×2 at 0.7395 0.9893 0.0004; neighbours 2 Mn at 1.94–2.11 Å, 4 Sr at 2.63 Å
Volume 290.4 Å³ per formula unit, formation energy -32.67 eV per formula unit

---

Relaxed crystal structures (±0.04 eV/atom)

Sr4CuMn2O9
Space group P1 (No. 1), 48 atoms in the conventional cell
Cell: a = 7.772 Å, b = 9.545 Å, c = 9.545 Å, α = 60.19 °, β = 89.97 °, γ = 89.85 °
Sr ×1 at 0.5007 0.6376 0.3637
Sr ×1 at 0.4948 0.3498 0.0067
Sr ×1 at 0.5058 0.9938 0.6395
Sr ×1 at 0.7572 0.6603 0.0319
Sr ×1 at 0.7494 0.0201 0.3126
Sr ×1 at 0.7497 0.3038 0.6677
Sr ×1 at 0.2499 0.3338 0.6977
Sr ×1 at 0.2458 0.6812 0.9807
Sr ×1 at 0.2475 0.9703 0.3334
Sr ×1 at 0.0012 0.6704 0.3282
Sr ×1 at 0.0028 0.3226 0.0049
Sr ×1 at 0.9966 0.9945 0.6745
Mn ×1 at 0.8358 0.0055 0.9988
Mn ×1 at 0.1639 0.0021 0.9995
Mn ×1 at 0.9261 0.3367 0.3311
Mn ×1 at 0.0733 0.6719 0.6594
Mn ×1 at 0.5940 0.3372 0.3314
Mn ×1 at 0.4054 0.6686 0.6638
Cu ×1 at 0.2592 0.2754 0.3886
Cu ×1 at 0.7403 0.6113 0.7239
Cu ×1 at 0.4998 0.9409 0.0011
O ×1 at 0.0015 0.1495 0.8433
O ×1 at 0.0006 0.8492 0.9968
O ×1 at 0.9982 0.9957 0.1524
O ×1 at 0.7210 0.1774 0.9907
O ×1 at 0.6923 0.9926 0.8461
O ×1 at 0.6916 0.8479 0.1598
O ×1 at 0.3053 0.8358 0.1548
O ×1 at 0.2798 0.1642 0.0106
O ×1 at 0.3110 0.0040 0.8412
O ×1 at 0.7594 0.1670 0.4841
O ×1 at 0.7578 0.4775 0.3569
O ×1 at 0.7567 0.3432 0.1758
O ×1 at 0.2425 0.8278 0.6557
O ×1 at 0.2424 0.6448 0.5214
O ×1 at 0.2411 0.5196 0.8301
O ×1 at 0.9320 0.5084 0.6741
O ×1 at 0.9291 0.6849 0.8074
O ×1 at 0.9627 0.8289 0.4885
O ×1 at 0.0372 0.5073 0.1736
O ×1 at 0.0696 0.1885 0.3188
O ×1 at 0.0689 0.3221 0.4943
O ×1 at 0.5471 0.4984 0.6838
O ×1 at 0.5497 0.6797 0.8159
O ×1 at 0.5266 0.8242 0.4906
O ×1 at 0.4742 0.5100 0.1755
O ×1 at 0.4509 0.1842 0.3202
O ×1 at 0.4514 0.3167 0.5014
Volume 204.8 Å³ per formula unit, formation energy -2.529 eV/atom

Sr2Cu2YMnO7
Space group Ima2 (No. 46), 52 atoms in the conventional cell
Cell: a = 23.033 Å, b = 5.378 Å, c = 5.376 Å
Sr ×8 at 0.6487 0.9927 0.9808
Y ×4 at 0.5000 0.5000 0.4829
Mn ×4 at 0.7500 0.4289 0.0263
Cu ×8 at 0.5716 0.0007 0.4826
O ×4 at 0.7500 0.0906 0.8807
O ×8 at 0.5625 0.7517 0.7345
O ×8 at 0.5624 0.2489 0.2314
O ×8 at 0.6725 0.5069 0.9761
Volume 166.5 Å³ per formula unit, formation energy -2.382 eV/atom

CuMn5Te12O30
Space group P1 (No. 1), 192 atoms in the conventional cell
Cell: a = 8.705 Å, b = 15.502 Å, c = 21.624 Å, α = 92.22 °, β = 90.54 °, γ = 90.38 °
Mn: neighbours 6 to 8 O at 2.09–2.44 Å
Cu: neighbours 4 O at 1.97 Å
Te: neighbours 4 O at 1.87–2.27 Å
O: neighbours 1 to 2 Te at 1.87–2.27 Å, 0 to 1 Cu at 1.97 Å, 0 to 2 Mn at 2.09–2.44 Å
Volume 728.9 Å³ per formula unit, formation energy -1.380 eV/atom

CuMnTe4O10
Space group P4_2/nbc (No. 133), 64 atoms in the conventional cell, origin choice 2
Cell: a = 8.683 Å, c = 12.693 Å
Mn ×4 at 0.7500 0.7500 0.5000
Cu ×4 at 0.7500 0.7500 0.7500
Te ×16 at 0.5390 0.4308 0.1177
O ×8 at 0.5498 0.5498 0.2500
O ×16 at 0.3772 0.0219 0.4516
O ×16 at 0.1123 0.1709 0.3621
Volume 239.2 Å³ per formula unit, formation energy -1.263 eV/atom

Cu3Mn5Te16O40
Space group C222 (No. 21), 128 atoms in the conventional cell
Cell: a = 12.171 Å, b = 12.418 Å, c = 12.744 Å
Mn ×4 at 0.5000 0.0000 0.7504
Mn ×4 at 0.0000 0.0000 0.7495
Mn ×2 at 0.5000 0.0000 0.5000
Cu ×2 at 0.5000 0.5000 0.5000
Cu ×2 at 0.0000 0.0000 0.0000
Cu ×2 at 0.5000 0.0000 0.0000
Te ×8 at 0.7629 0.0533 0.3676
Te ×8 at 0.4467 0.2370 0.3662
Te ×8 at 0.7353 0.0542 0.8680
Te ×8 at 0.4470 0.2674 0.8682
O ×8 at 0.6754 0.9495 0.2985
O ×8 at 0.5491 0.3265 0.2973
O ×8 at 0.8220 0.9507 0.7976
O ×8 at 0.5531 0.1819 0.7999
O ×8 at 0.4657 0.8859 0.3816
O ×8 at 0.1104 0.0298 0.3896
O ×8 at 0.5301 0.3929 0.8887
O ×8 at 0.6079 0.9716 0.8878
O ×4 at 0.5000 0.2990 0.5000
O ×4 at 0.6927 0.0000 0.5000
O ×4 at 0.5000 0.7974 0.0000
O ×4 at 0.2001 0.0000 0.0000
Volume 963.0 Å³ per formula unit, formation energy -1.307 eV/atom

Cu3Mn4ThO12
Space group Im-3 (No. 204), 40 atoms in the conventional cell
Cell: a = 7.311 Å
Th ×2 at 0.5000 0.5000 0.5000
Mn ×8 at 0.7500 0.7500 0.7500
Cu ×6 at 0.5000 0.0000 0.0000
O ×24 at 0.0000 0.8221 0.7023
Volume 195.4 Å³ per formula unit, formation energy -1.960 eV/atom